## MScS3 in Pnma (No. 62): M = Ce, Pr, Sm, Tb and Dy (computed, machine-learned potential, ±0.03 eV/atom)

| compound | a (Å) | b (Å) | c (Å) | volume per formula unit (Å³) | M–S distance (Å) | energy of formation (eV/atom) |
| --- | --- | --- | --- | --- | --- | --- |
| CeScS3 | 7.144 | 9.518 | 6.471 | 110.0 | 2.82 | -2.368 |
| PrScS3 | 7.121 | 9.490 | 6.444 | 108.9 | 2.80 | -2.340 |
| SmScS3 | 7.066 | 9.450 | 6.398 | 106.8 | 2.76 | -2.316 |
| TbScS3 | 7.004 | 9.430 | 6.343 | 104.7 | 2.72 | -2.309 |
| DyScS3 | 6.981 | 9.430 | 6.339 | 104.3 | 2.71 | -2.320 |


## XSe2 in P4/nmm (No. 129): X = Sm, Eu, Gd, Tb, Dy, Ho, Er, Tm, Yb and Lu (±0.7 kcal/mol per atom)

| compound | a (Å) | c (Å) | energy of formation (kcal/mol) |
| --- | --- | --- | --- |
| SmSe2 | 4.072 | 8.353 | -128 |
| EuSe2 | 4.041 | 8.513 | -108 |
| GdSe2 | 4.051 | 8.288 | -127 |
| TbSe2 | 4.036 | 8.241 | -126 |
| DySe2 | 4.033 | 8.201 | -126 |
| HoSe2 | 4.024 | 8.164 | -125 |
| ErSe2 | 4.015 | 8.130 | -125 |
| TmSe2 | 3.999 | 8.127 | -122 |
| YbSe2 | 3.958 | 8.269 | -107 |
| LuSe2 | 3.985 | 8.068 | -118 |


## ZSiO4 in I4_1/amd (No. 141): Z = Ti, Zr and Hf (±0.03 eV per atom)

{"compound": "TiSiO4", "a (Å)": "6.249", "c (Å)": "5.863", "volume per formula unit (Å³)": "57.2", "Z–O distance (Å)": "1.97", "energy of formation (eV per formula unit)": "-18.59"}
{"compound": "ZrSiO4", "a (Å)": "6.593", "c (Å)": "5.961", "volume per formula unit (Å³)": "64.8", "Z–O distance (Å)": "2.13", "energy of formation (eV per formula unit)": "-21.19"}
{"compound": "HfSiO4", "a (Å)": "6.566", "c (Å)": "5.951", "volume per formula unit (Å³)": "64.1", "Z–O distance (Å)": "2.11", "energy of formation (eV per formula unit)": "-21.44"}


## ASn3 in Pm-3m (No. 221): A = Ce, Pm, Eu, Gd, Tb and Dy (±0.05 eV per atom)

compound,a (Å),volume per formula unit (Å³),A–Sn distance (Å),formation energy (eV per formula unit)
CeSn3,4.686,102.9,3.31,-2.60
PmSn3,4.667,101.6,3.30,-2.41
EuSn3,4.715,104.8,3.33,-2.13
GdSn3,4.653,100.8,3.29,-2.16
TbSn3,4.637,99.7,3.28,-2.13
DySn3,4.632,99.4,3.28,-2.08